A2LiYX6, space group Fm-3m: formation energy in eV/atom (computed, ±0.03 eV/atom)

| A \ X | F | Cl | Br |
| --- | --- | --- | --- |
| K | -3.602 | -2.404 | -2.008 |
| Rb | -3.614 | -2.451 | -2.060 |
| Cs | -3.607 | -2.504 |  |


A2NaXCl6, space group Fm-3m: lattice parameter a in Å (±0.7%)

| A \ X | Ce | Pr | Nd | Gd | Tm |
| --- | --- | --- | --- | --- | --- |
| K | 10.73 |  | 10.66 |  | 10.44 |
| Rb |  | 10.73 | 10.70 | 10.60 |  |
| Cs | 10.82 | 10.80 | 10.77 | 10.68 | 10.58 |


A2NaXF6, space group I4/mmm: distance from A to its nearest neighbours in Å

A \ X	Ti	Mn	Ni
K	2.93	2.87	2.83
Rb	2.98	2.93	2.90
Cs		3.04	3.03


A2NaNdX6, space group Fm-3m: formation energy in kJ/mol (±3 kJ/mol per atom)

| A \ X | F | Cl | Br |
| --- | --- | --- | --- |
| K | −3336 | −2265 | −1906 |
| Rb | −3374 | −2317 | −1960 |
| Cs | −3411 | −2384 |  |